Relaxed crystal structure (calculated, from a machine-learned potential, ±0.03 eV/atom)

### NaNb6Se8
Space group P-3 (No. 147), 15 atoms in the conventional cell
Cell: a = 9.939 Å, c = 3.497 Å
Na ×1 at 0.0000 0.0000 0.5000
Nb ×6 at 0.1072 0.6193 0.2508
Se ×6 at 0.2775 0.9420 0.2483
Se ×2 at 0.6667 0.3333 0.2495
Volume 299.2 Å³ per formula unit, formation energy -1.053 eV/atom
Same arrangement of atoms: TlV6S8, NaV6S8, NaNb6S8, InV6S8